Relaxed crystal structures (computed, from a machine-learned potential, ±0.7 kcal/mol per atom)

### V3OF11
Space group P-1 (No. 2), 30 atoms in the conventional cell
Cell: a = 4.938 Å, b = 5.413 Å, c = 14.138 Å, α = 98.79 °, β = 90.18 °, γ = 90.02 °
V ×2 at 0.5477 0.6704 0.3346
V ×1 at 0.0000 0.5000 0.0000
V ×2 at 0.0537 0.1695 0.3312
V ×1 at 0.5000 0.0000 0.0000
O ×2 at 0.1208 0.1321 0.2204
F ×2 at 0.2500 0.6164 0.7044
F ×2 at 0.2461 0.4552 0.3721
F ×2 at 0.3757 0.6463 0.2269
F ×2 at 0.1209 0.4735 0.8851
F ×2 at 0.3600 0.3007 0.5483
F ×2 at 0.8440 0.1882 0.4365
F ×2 at 0.3021 0.3068 0.0341
F ×2 at 0.1686 0.1416 0.7030
F ×2 at 0.3192 0.9739 0.3725
F ×2 at 0.8017 0.1930 0.9666
F ×2 at 0.3796 0.9751 0.8846
Volume 186.7 Å³ per formula unit, formation energy −949 kcal/mol

### V2OF5
Space group P1 (No. 1), 24 atoms in the conventional cell
Cell: a = 5.088 Å, b = 5.308 Å, c = 11.408 Å, α = 80.40 °, β = 77.37 °, γ = 89.95 °
V ×1 at 0.8336 0.8317 0.3374
V ×1 at 0.6365 0.6551 0.6876
V ×1 at 0.5107 0.4925 0.0166
V ×1 at 0.3335 0.3333 0.3344
V ×1 at 0.0099 0.0033 0.9940
V ×1 at 0.1556 0.1730 0.6509
O ×1 at 0.4898 0.5848 0.8294
O ×1 at 0.1501 0.2435 0.5074
O ×1 at 0.5179 0.4227 0.1596
F ×1 at 0.1864 0.0875 0.8272
F ×1 at 0.3710 0.8744 0.6320
F ×1 at 0.4859 0.3744 0.6325
F ×1 at 0.8420 0.7476 0.5032
F ×1 at 0.1817 0.2987 0.0302
F ×1 at 0.8355 0.9557 0.7031
F ×1 at 0.0414 0.5408 0.3000
F ×1 at 0.7138 0.2103 0.9626
F ×1 at 0.3006 0.7950 0.0299
F ×1 at 0.8312 0.7080 0.9606
F ×1 at 0.1661 0.0449 0.2989
F ×1 at 0.9520 0.4568 0.7019
F ×1 at 0.5011 0.6224 0.3688
F ×1 at 0.6285 0.1279 0.3660
F ×1 at 0.8251 0.9155 0.1658
Volume 98.7 Å³ per formula unit, formation energy −556 kcal/mol

### VOF
Space group Cmmm (No. 65), 12 atoms in the conventional cell
Cell: a = 6.318 Å, b = 6.823 Å, c = 3.006 Å
V ×2 at 0.5000 0.0000 0.0000
V ×2 at 0.0000 0.0000 0.5000
O ×4 at 0.7987 0.0000 0.0000
F ×4 at 0.0000 0.3032 0.5000
Volume 32.4 Å³ per formula unit, formation energy −192 kcal/mol

### V2OF5
Space group P1 (No. 1), 24 atoms in the conventional cell
Cell: a = 5.322 Å, b = 7.357 Å, c = 8.752 Å, α = 113.48 °, β = 106.14 °, γ = 93.40 °
V ×1 at 0.9975 0.9974 0.9971
V ×1 at 0.0037 0.4974 0.9983
V ×1 at 0.3581 0.3360 0.6567
V ×1 at 0.3192 0.8477 0.6808
V ×1 at 0.6685 0.1686 0.3358
V ×1 at 0.6414 0.6656 0.3190
O ×1 at 0.2304 0.9724 0.8512
O ×1 at 0.5546 0.3188 0.5415
O ×1 at 0.3829 0.6213 0.1488
F ×1 at 0.1017 0.3487 0.7982
F ×1 at 0.2900 0.0481 0.5904
F ×1 at 0.6244 0.3782 0.8725
F ×1 at 0.0322 0.2910 0.4673
F ×1 at 0.3710 0.6219 0.7424
F ×1 at 0.9633 0.7119 0.9277
F ×1 at 0.2977 0.0453 0.2006
F ×1 at 0.7020 0.9559 0.7975
F ×1 at 0.0391 0.2837 0.0713
F ×1 at 0.4487 0.6876 0.4790
F ×1 at 0.7573 0.0065 0.1287
F ×1 at 0.6308 0.3793 0.2625
F ×1 at 0.9691 0.7075 0.5219
F ×1 at 0.7094 0.9575 0.4102
F ×1 at 0.9068 0.6517 0.2005
Volume 98.8 Å³ per formula unit, formation energy −556 kcal/mol

### VO2F
Space group P1 (No. 1), 24 atoms in the conventional cell
Cell: a = 5.088 Å, b = 5.240 Å, c = 11.650 Å, α = 101.09 °, β = 102.10 °, γ = 90.45 °
V ×1 at 0.8751 0.8186 0.6823
V ×1 at 0.6289 0.6557 0.3478
V ×1 at 0.5474 0.5444 0.0136
V ×1 at 0.3558 0.3543 0.6896
V ×1 at 0.0362 0.0358 0.0225
V ×1 at 0.1650 0.1530 0.3559
O ×1 at 0.0048 0.0861 0.1602
O ×1 at 0.9655 0.9093 0.3579
O ×1 at 0.6727 0.6010 0.1559
O ×1 at 0.6487 0.7333 0.4904
O ×1 at 0.6082 0.5593 0.6947
O ×1 at 0.2986 0.2183 0.0240
O ×1 at 0.6949 0.7686 0.9647
O ×1 at 0.3745 0.4413 0.2994
O ×1 at 0.3192 0.2503 0.4943
O ×1 at 0.3279 0.3951 0.8279
O ×1 at 0.0803 0.5905 0.6382
O ×1 at 0.9949 0.9038 0.8240
F ×1 at 0.9003 0.4080 0.3524
F ×1 at 0.7734 0.2691 0.9655
F ×1 at 0.4444 0.9496 0.3010
F ×1 at 0.2148 0.7120 0.0220
F ×1 at 0.5465 0.0441 0.6829
F ×1 at 0.0219 0.0986 0.6329
Volume 49.6 Å³ per formula unit, formation energy −227 kcal/mol

### VOF
Space group P1 (No. 1), 24 atoms in the conventional cell
Cell: a = 4.580 Å, b = 7.653 Å, c = 7.654 Å, α = 74.42 °, β = 89.89 °, γ = 89.67 °
V ×1 at 0.4460 0.3836 0.6208
V ×1 at 0.5241 0.6359 0.8667
V ×1 at 0.5408 0.8636 0.1363
V ×1 at 0.5205 0.1367 0.3637
V ×1 at 0.9910 0.4847 0.2466
V ×1 at 0.9937 0.2383 0.9945
V ×1 at 0.9875 0.7545 0.5131
V ×1 at 0.9881 0.0053 0.7636
O ×1 at 0.7845 0.0236 0.9732
O ×1 at 0.8046 0.2747 0.2084
O ×1 at 0.8045 0.7888 0.7243
O ×1 at 0.7027 0.6443 0.0966
O ×1 at 0.7015 0.9038 0.3549
O ×1 at 0.2969 0.3457 0.3942
O ×1 at 0.3014 0.6035 0.6525
O ×1 at 0.2031 0.2166 0.7819
F ×1 at 0.7949 0.5229 0.4762
F ×1 at 0.7094 0.4051 0.8384
F ×1 at 0.7069 0.1681 0.5928
F ×1 at 0.2929 0.0877 0.1554
F ×1 at 0.2935 0.8434 0.9141
F ×1 at 0.2084 0.9806 0.5345
F ×1 at 0.2110 0.4673 0.0184
F ×1 at 0.1923 0.7211 0.2789
Volume 32.3 Å³ per formula unit, formation energy −194 kcal/mol

### VOF2
Space group P2_1/c (No. 14), 16 atoms in the conventional cell
Cell: a = 5.263 Å, b = 5.033 Å, c = 7.491 Å, β = 93.62 °
V ×4 at 0.2504 0.2704 0.2927
O ×4 at 0.2502 0.1548 0.9999
F ×4 at 0.9415 0.0568 0.7019
F ×4 at 0.4400 0.5626 0.2008
Volume 49.5 Å³ per formula unit, formation energy −264 kcal/mol

### VOF
Space group P4_12_12 (No. 92), 12 atoms in the conventional cell
Cell: a = 4.622 Å, c = 6.081 Å
V ×4 at 0.4714 0.4714 0.0000
O ×4 at 0.6832 0.3168 0.7500
F ×4 at 0.7090 0.2910 0.2500
Volume 32.5 Å³ per formula unit, formation energy −195 kcal/mol